# Crystal structure (calculated, from a machine-learned potential, ±0.03 eV/atom)

### MgV6O5F19
Space group P1 (No. 1), 31 atoms in the conventional cell
Cell: a = 5.393 Å, b = 5.442 Å, c = 13.151 Å, α = 89.54 °, β = 78.41 °, γ = 88.49 °
Mg ×1 at 0.0160 0.7459 0.4958; neighbours 6 F at 1.91–2.05 Å
V ×1 at 0.9563 0.9516 0.9990; neighbours 2 O at 1.57–2.34 Å, 4 F at 1.74–1.94 Å
V ×1 at 0.1930 0.4670 0.6827; neighbours 1 O at 1.67 Å, 5 F at 1.75–2.13 Å
V ×1 at 0.3488 0.0794 0.3194; neighbours 2 O at 1.63–1.67 Å, 4 F at 1.74–2.35 Å
V ×1 at 0.4465 0.4568 0.0027; neighbours 2 O at 1.57–2.35 Å, 4 F at 1.74–1.93 Å
V ×1 at 0.6582 0.0023 0.6822; neighbours 5 F at 1.70–1.98 Å, 1 O at 1.84 Å
V ×1 at 0.8205 0.5121 0.3181; neighbours 4 F at 1.70–1.96 Å, 2 O at 1.89–2.03 Å
O ×1 at 0.6084 0.2413 0.3198; neighbours 2 V at 1.67–1.89 Å
O ×1 at 0.1190 0.2829 0.3254; neighbours 2 V at 1.63–2.03 Å
O ×1 at 0.2181 0.2797 0.0139; neighbours 2 V at 1.57–2.34 Å
O ×1 at 0.7820 0.7302 0.9894; neighbours 2 V at 1.57–2.35 Å
O ×1 at 0.4144 0.2455 0.6809; neighbours 2 V at 1.67–1.84 Å
F ×1 at 0.7162 0.2127 0.9936; neighbours 2 V at 1.91–1.93 Å
F ×1 at 0.5552 0.7294 0.3240; neighbours 2 V at 1.82–2.19 Å
F ×1 at 0.0990 0.0199 0.8715; neighbours 1 V at 1.74 Å
F ×1 at 0.2352 0.4978 0.5356; neighbours 1 V at 1.91 Å, 1 Mg at 1.91 Å
F ×1 at 0.3852 0.9874 0.1910; neighbours 1 V at 1.74 Å
F ×1 at 0.0636 0.5311 0.8130; neighbours 1 V at 1.75 Å
F ×1 at 0.2728 0.9891 0.4592; neighbours 1 V at 1.87 Å, 1 Mg at 1.93 Å
F ×1 at 0.4753 0.5003 0.1306; neighbours 1 V at 1.74 Å
F ×1 at 0.9112 0.2445 0.6777; neighbours 2 V at 1.91–1.98 Å
F ×1 at 0.9312 0.7464 0.6552; neighbours 2 V at 1.98–2.13 Å, 1 Mg at 2.05 Å
F ×1 at 0.0370 0.7802 0.3422; neighbours 2 V at 1.96–2.35 Å, 1 Mg at 2.01 Å
F ×1 at 0.5416 0.4884 0.8691; neighbours 1 V at 1.74 Å
F ×1 at 0.7400 0.9934 0.5396; neighbours 1 V at 1.84 Å, 1 Mg at 1.98 Å
F ×1 at 0.9372 0.5189 0.1881; neighbours 1 V at 1.70 Å
F ×1 at 0.6342 0.9647 0.8119; neighbours 1 V at 1.70 Å
F ×1 at 0.7796 0.5033 0.4608; neighbours 1 V at 1.85 Å, 1 Mg at 1.98 Å
F ×1 at 0.9142 0.9988 0.1318; neighbours 1 V at 1.74 Å
F ×1 at 0.2609 0.7617 0.0070; neighbours 2 V at 1.91–1.94 Å
F ×1 at 0.4207 0.7498 0.6777; neighbours 2 V at 1.91–1.99 Å
Volume 378.0 Å³ per formula unit, formation energy -2.805 eV/atom